# Crystal structures (computed, ±0.05 eV/atom)

NaMnCPO7
Space group P-1 (No. 2), 22 atoms in the conventional cell
Cell: a = 4.959 Å, b = 6.032 Å, c = 9.214 Å, α = 85.71 °, β = 87.63 °, γ = 87.76 °
Na ×2 at 0.7852 0.0922 0.2266; neighbours 7 O at 2.24–2.72 Å
Mn ×2 at 0.2326 0.7576 0.3473; neighbours 6 O at 1.86–1.91 Å, 1 C at 2.34 Å
P ×2 at 0.2873 0.2451 0.4374; neighbours 4 O at 1.52–1.54 Å
C ×2 at 0.3543 0.7549 0.0992; neighbours 3 O at 1.21–1.33 Å, 1 Mn at 2.34 Å
O ×2 at 0.5809 0.2419 0.0288; neighbours 1 C at 1.21 Å, 1 Na at 2.24 Å
O ×2 at 0.1067 0.7862 0.1552; neighbours 1 C at 1.32 Å, 1 Mn at 1.89 Å, 1 Na at 2.50 Å
O ×2 at 0.5202 0.7227 0.2089; neighbours 1 C at 1.33 Å, 1 Mn at 1.89 Å, 1 Na at 2.65 Å
O ×2 at 0.1653 0.4558 0.3603; neighbours 1 P at 1.53 Å, 1 Mn at 1.86 Å
O ×2 at 0.2820 0.0696 0.3238; neighbours 1 P at 1.54 Å, 1 Mn at 1.90 Å, 2 Na at 2.62–2.65 Å
O ×2 at 0.8781 0.8267 0.4253; neighbours 1 P at 1.52 Å, 1 Mn at 1.91 Å, 1 Na at 2.39 Å
O ×2 at 0.5834 0.2689 0.4739; neighbours 1 P at 1.53 Å, 1 Mn at 1.91 Å, 1 Na at 2.72 Å
Volume 137.2 Å³ per formula unit, formation energy -2.019 eV/atom

Na3Mn3Ti2Si4O16F2
Space group P2_1/c (No. 14), 120 atoms in the conventional cell
Cell: a = 10.617 Å, b = 9.601 Å, c = 14.628 Å, β = 116.60 °
Na ×4 at 0.7092 0.6062 0.0078; neighbours 7 O at 2.28–2.91 Å, 1 F at 2.30 Å
Na ×4 at 0.0095 0.3826 0.0805; neighbours 2 F at 2.28–2.39 Å, 5 O at 2.32–2.74 Å
Na ×4 at 0.4978 0.1247 0.0764; neighbours 2 F at 2.26–2.29 Å, 5 O at 2.34–2.86 Å
Ti ×4 at 0.5229 0.4092 0.2482; neighbours 6 O at 1.80–2.44 Å
Ti ×4 at 0.0180 0.1103 0.2312; neighbours 6 O at 1.78–2.19 Å
Mn ×4 at 0.7876 0.3851 0.4861; neighbours 1 F at 2.09 Å, 5 O at 2.14–2.26 Å
Mn ×4 at 0.2515 0.3759 0.3212; neighbours 5 O at 2.05–2.26 Å, 1 F at 2.21 Å
Mn ×4 at 0.7541 0.1398 0.3163; neighbours 5 O at 1.90–2.32 Å, 1 F at 1.92 Å
Si ×4 at 0.7618 0.3423 0.1440; neighbours 4 O at 1.60–1.63 Å
Si ×4 at 0.7382 0.6738 0.3587; neighbours 4 O at 1.60–1.64 Å
Si ×4 at 0.5256 0.1669 0.4156; neighbours 4 O at 1.58–1.64 Å
Si ×4 at 0.0312 0.3359 0.4114; neighbours 4 O at 1.61 Å
O ×4 at 0.6116 0.5011 0.7313; neighbours 1 Ti at 1.80 Å, 2 Mn at 1.99–2.26 Å, 1 Na at 2.37 Å
O ×4 at 0.1746 0.2232 0.2009; neighbours 1 Si at 1.60 Å, 1 Mn at 2.15 Å, 1 Ti at 2.19 Å, 1 Na at 2.40 Å
O ×4 at 0.8920 0.0392 0.2671; neighbours 1 Ti at 1.78 Å, 2 Mn at 2.13–2.17 Å, 1 Na at 2.50 Å
O ×4 at 0.6912 0.5120 0.3517; neighbours 1 Si at 1.62 Å, 1 Ti at 2.01 Å, 1 Mn at 2.14 Å, 1 Na at 2.86 Å
O ×4 at 0.8702 0.2394 0.1259; neighbours 1 Si at 1.63 Å, 1 Ti at 2.05 Å, 1 Mn at 2.18 Å, 1 Na at 2.32 Å
O ×4 at 0.5989 0.7463 0.0753; neighbours 1 Si at 1.58 Å, 1 Mn at 2.05 Å, 2 Na at 2.28–2.34 Å
O ×4 at 0.5997 0.7676 0.3346; neighbours 1 Si at 1.62 Å, 1 Ti at 1.90 Å, 2 Na at 2.42–2.57 Å
O ×4 at 0.8909 0.2696 0.4111; neighbours 1 Si at 1.62 Å, 2 Mn at 1.95–2.17 Å, 1 Na at 2.66 Å
O ×4 at 0.6412 0.3787 0.0298; neighbours 2 Si at 1.62 Å, 1 Na at 2.37 Å
O ×4 at 0.8371 0.4884 0.1892; neighbours 1 Si at 1.60 Å, 1 Ti at 1.87 Å, 1 Na at 2.63 Å
O ×4 at 0.1613 0.2071 0.0201; neighbours 2 Si at 1.63 Å, 2 Na at 2.40–2.74 Å
O ×4 at 0.9710 0.0035 0.1003; neighbours 1 Si at 1.62 Å, 1 Ti at 2.03 Å, 1 Mn at 2.19 Å
O ×4 at 0.6868 0.2731 0.2093; neighbours 1 Si at 1.63 Å, 1 Mn at 1.90 Å, 1 Ti at 2.44 Å, 1 Na at 2.52 Å
O ×4 at 0.6078 0.2631 0.3666; neighbours 1 Si at 1.64 Å, 1 Ti at 2.09 Å, 2 Mn at 2.26–2.32 Å
O ×4 at 0.5168 0.5197 0.1450; neighbours 1 Si at 1.62 Å, 1 Ti at 1.82 Å, 1 Na at 2.72 Å
O ×4 at 0.0720 0.2642 0.3285; neighbours 1 Si at 1.61 Å, 1 Ti at 1.95 Å, 1 Mn at 2.23 Å, 1 Na at 2.91 Å
F ×4 at 0.6643 0.0173 0.0457; neighbours 2 Mn at 2.09–2.21 Å, 2 Na at 2.26–2.29 Å
F ×4 at 0.8222 0.0173 0.4319; neighbours 1 Mn at 1.92 Å, 3 Na at 2.28–2.39 Å
Volume 333.3 Å³ per formula unit, formation energy -2.910 eV/atom

HoLuO3
Space group Pnma (No. 62), 20 atoms in the conventional cell
Cell: a = 5.834 Å, b = 8.239 Å, c = 5.554 Å
Ho ×4 at 0.4426 0.7500 0.5219; neighbours 8 O at 2.22–3.05 Å
Lu ×4 at 0.0000 0.0000 0.5000; neighbours 6 O at 2.17–2.26 Å
O ×4 at 0.9231 0.2500 0.6477; neighbours 2 Ho at 2.22–2.33 Å, 2 Lu at 2.26 Å
O ×8 at 0.6908 0.5792 0.6869; neighbours 2 Lu at 2.17–2.18 Å, 3 Ho at 2.22–3.05 Å
Volume 66.7 Å³ per formula unit, formation energy -3.871 eV/atom

MnH2Cl2
Space group Cm (No. 8), 10 atoms in the conventional cell
Cell: a = 6.821 Å, b = 7.075 Å, c = 3.468 Å, β = 105.39 °
Mn ×2 at 0.4991 0.5000 0.9976; neighbours 2 H at 1.71 Å, 4 Cl at 2.36–2.44 Å
H ×4 at 0.0011 0.7580 0.0029; neighbours 1 Mn at 1.71 Å
Cl ×2 at 0.7509 0.5000 0.6459; neighbours 2 Mn at 2.36–2.44 Å
Cl ×2 at 0.2476 0.5000 0.3504; neighbours 2 Mn at 2.36–2.44 Å
Volume 80.7 Å³ per formula unit, formation energy -0.158 eV/atom

FeH9C3N7O2
Space group P2_1/c (No. 14), 88 atoms in the conventional cell
Cell: a = 9.731 Å, b = 13.843 Å, c = 6.375 Å, β = 95.43 °
Fe ×4 at 0.2495 0.2485 0.4671; neighbours 2 O at 2.11 Å, 4 N at 2.16 Å
H ×4 at 0.2255 0.4847 0.3374; neighbours 1 N at 1.04 Å
H ×4 at 0.1915 0.5118 0.0857; neighbours 1 N at 1.03 Å
H ×4 at 0.2699 0.5182 0.7169; neighbours 1 C at 1.10 Å
H ×4 at 0.1815 0.6454 0.4452; neighbours 1 C at 1.09 Å
H ×4 at 0.0381 0.6002 0.2782; neighbours 1 C at 1.08 Å
H ×4 at 0.1574 0.6815 0.1765; neighbours 1 C at 1.09 Å
H ×4 at 0.3846 0.6182 0.0943; neighbours 1 C at 1.09 Å
H ×4 at 0.4324 0.4993 0.1820; neighbours 1 C at 1.09 Å
H ×4 at 0.4179 0.5942 0.3690; neighbours 1 C at 1.09 Å
C ×4 at 0.2564 0.4396 0.7171; neighbours 1 H at 1.10 Å, 2 O at 1.25 Å
C ×4 at 0.1452 0.6229 0.2863; neighbours 3 H at 1.08 Å, 1 N at 1.48 Å
C ×4 at 0.3773 0.5647 0.2176; neighbours 3 H at 1.09 Å, 1 N at 1.48 Å
N ×4 at 0.3969 0.2708 0.2387; neighbours 1 N at 1.20 Å, 2 Fe at 2.16 Å
N ×4 at 0.5136 0.2990 0.2579; neighbours 2 N at 1.16–1.20 Å
N ×4 at 0.6270 0.3256 0.2765; neighbours 1 N at 1.16 Å
N ×4 at 0.1031 0.2786 0.1961; neighbours 1 N at 1.20 Å, 2 Fe at 2.17 Å
N ×4 at 0.0300 0.3485 0.1906; neighbours 2 N at 1.16–1.20 Å
N ×4 at 0.9594 0.4158 0.1853; neighbours 1 N at 1.16 Å
N ×4 at 0.2301 0.5399 0.2281; neighbours 2 H at 1.03 Å, 2 C at 1.48 Å
O ×4 at 0.2488 0.3984 0.5396; neighbours 1 C at 1.26 Å, 1 Fe at 2.13 Å
O ×4 at 0.2501 0.4002 0.8931; neighbours 1 C at 1.25 Å, 1 Fe at 2.11 Å
Volume 213.7 Å³ per formula unit, formation energy -0.129 eV/atom

DyFe2
Space group Fd-3m (No. 227), 24 atoms in the conventional cell, origin choice 2
Cell: a = 7.289 Å
Dy ×8 at 0.8750 0.8750 0.8750; neighbours 12 Fe at 3.02 Å, 4 Dy at 3.16 Å
Fe ×16 at 0.0000 0.0000 0.5000; neighbours 6 Fe at 2.58 Å, 6 Dy at 3.02 Å
Volume 48.4 Å³ per formula unit, formation energy -0.073 eV/atom

Li4ZnCd3
Space group R3m (No. 160), 24 atoms in the conventional cell
Cell: a = 4.610 Å, c = 22.621 Å
Li ×3 at 0.3333 0.6667 0.7928; neighbours 4 Li at 2.79 Å, 7 Cd at 2.86–3.24 Å
Li ×3 at 0.6667 0.3333 0.9571; neighbours 7 Cd at 2.78–3.25 Å, 4 Li at 2.85–2.87 Å
Li ×3 at 0.3333 0.6667 0.6693; neighbours 4 Li at 2.79–2.85 Å, 3 Zn at 2.81 Å, 7 Cd at 2.90–3.24 Å
Li ×3 at 0.6667 0.3333 0.8300; neighbours 1 Zn at 2.74 Å, 4 Li at 2.79–2.87 Å, 9 Cd at 2.84–3.36 Å
Zn ×3 at 0.6667 0.3333 0.7089; neighbours 4 Li at 2.74–2.81 Å, 4 Cd at 2.75–2.79 Å
Cd ×3 at 0.0000 0.0000 0.8743; neighbours 10 Li at 2.84–3.25 Å, 4 Cd at 2.86–2.89 Å
Cd ×3 at 0.0000 0.0000 0.7466; neighbours 10 Li at 2.78–3.26 Å, 3 Zn at 2.79 Å, 1 Cd at 2.89 Å
Cd ×3 at 0.3333 0.6667 0.9207; neighbours 1 Zn at 2.75 Å, 10 Li at 2.79–3.36 Å, 3 Cd at 2.86 Å
Volume 138.8 Å³ per formula unit, formation energy -0.216 eV/atom

Li6V3P8O29
Space group P1 (No. 1), 92 atoms in the conventional cell
Cell: a = 9.625 Å, b = 9.627 Å, c = 13.707 Å, α = 89.00 °, β = 88.88 °, γ = 60.10 °
Li: neighbours 4 O at 1.81–2.25 Å
V: neighbours 6 O at 1.75–2.02 Å
P: neighbours 4 O at 1.46–1.61 Å
O: neighbours 1 to 2 P at 1.46–1.61 Å, 0 to 2 Li at 1.81–2.25 Å, 0 to 1 V at 1.75–2.02 Å
Volume 550.4 Å³ per formula unit, formation energy -2.529 eV/atom